## Average voltages against Li, lowest structures at 0 K (calculated, ±0.14 V)

| composition without Li | step | Li per unit of it | voltage against Li metal (V) |
| --- | --- | --- | --- |
| Fe2P3O12 | Li3Fe2P3O12 to Li5Fe2P3O12 | 3 to 5 | 2.83 |
| Fe2P5O16 | LiFe2P5O16 to Li3Fe2P5O16 | 1 to 3 | 3.20 |
| Fe2TiO5 | Fe2TiO5 to Li2Fe2TiO5 | 0 to 2 | 2.26 |

composition without Li,step,Li per unit of it,voltage against Li metal (V),± (V)
Fe3P4O14,Fe3P4O14 to Li2Fe3P4O14,0 to 2,3.36,0.14
Fe3P4O15,LiFe3P4O15 to Li4Fe3P4O15,1 to 4,3.23,0.13
Fe3SbP6O24,Li6Fe3SbP6O24 to Li7Fe3SbP6O24,6 to 7,3.14,0.3

- Fe3TiP6O24: step Li6Fe3TiP6O24 to Li7Fe3TiP6O24, Li per unit of it 6 to 7, voltage against Li metal 2.18 V, ± 0.3 V
- Fe3VP4O16: step Fe3VP4O16 to Li4Fe3VP4O16, Li per unit of it 0 to 4, voltage against Li metal 3.19 V, ± 0.13 V

## Average voltages against Li, lowest structures at 0 K (±0.18 V)

{"composition without Li": "Fe4P3O12", "step": "Fe4P3O12 to LiFe4P3O12", "Li per unit of it": "0 to 1", "voltage against Li metal (V)": "2.80"}

## Average voltages against Li, lowest structures at 0 K (±0.13 V)

composition without Li  step                   Li per unit of it  voltage against Li metal (V)
Fe4VO8                  LiFe4VO8 to Li3Fe4VO8  1 to 3             2.06

## Average voltages against Li, lowest structures at 0 K (±0.14 V)

KCoO2: step KCoO2 to KLiCoO2; Li per unit of it 0 to 1; voltage against Li metal 2.11 V. KMnCPO7: step KMnCPO7 to KLiMnCPO7; Li per unit of it 0 to 1; voltage against Li metal 3.86 V. KMnHP3O10: step KMnHP3O10 to KLiMnHP3O10; Li per unit of it 0 to 1; voltage against Li metal 3.35 V.